# Average voltages against Ca, lowest structures at 0 K (calculated, ±0.13 V)

composition without Ca,step,Ca per unit of it,voltage against Ca metal (V)
TiPO5,CaTi2P2O10 to CaTiPO5,0.5 to 1,2.34

# Average voltages against Ca, lowest structures at 0 K (±0.12 V)

composition without Ca  step                    Ca per unit of it  voltage against Ca metal (V)
Ti3P3O13                Ti3P3O13 to CaTi3P3O13  0 to 1             2.75
VAsO5                   VAsO5 to CaVAsO5        0 to 1             3.15
VO2                     VO2 to CaV2O4           0 to 0.5           2.45
VO3                     VO3 to CaV2O6           0 to 0.5           4.13
VO3                     CaV2O6 to CaVO3         0.5 to 1           2.64
VO4                     Ca3V2O8 to Ca5V3O12     1.5 to 1.67        1.74
VPO5                    VPO5 to CaV2P2O10       0 to 0.5           3.95